Mixtures of solids and their lowest-energy products at 0 K (calculated)

CaI2 + PrI3: no products of lower energy found

CoI2 + TaI5: no products of lower energy found

BiI3 + Ho ⟶ Bi + HoI3
Formation energies (kJ/mol): BiI3 −153; Ho 0; Bi 0; HoI3 −581.
ΔE = 1×(0) + 1×(−581) − 1×(−153) − 1×(0) = −428 ± 10 kJ/mol

GdCl3 + Lu: no products of lower energy found